# Crystal structures (calculated, from a machine-learned potential, ±5 kJ/mol per atom)

BaAgBi
Space group P6_3/mmc (No. 194), 6 atoms in the conventional cell
Cell: a = 4.929 Å, c = 9.105 Å
Ba ×2 at 0.0000 0.0000 0.0000; neighbours 6 Bi at 3.64 Å, 6 Ag at 3.64 Å, 8 Ba at 4.55–4.93 Å
Ag ×2 at 0.6667 0.3333 0.7500; neighbours 3 Bi at 2.85 Å, 6 Ba at 3.64 Å
Bi ×2 at 0.6667 0.3333 0.2500; neighbours 3 Ag at 2.85 Å, 6 Ba at 3.64 Å
Volume 95.8 Å³ per formula unit, formation energy -232 kJ/mol

---

Ag4BaCaO8
Space group C2/m (No. 12), 28 atoms in the conventional cell
Cell: a = 5.944 Å, b = 9.366 Å, c = 7.762 Å, β = 93.04 °
Ba ×2 at 0.5000 0.5000 0.5000; neighbours 10 O at 2.83–3.04 Å
Ca ×2 at 0.5000 0.5000 0.0000; neighbours 6 O at 2.27–2.38 Å
Ag ×8 at 0.4651 0.8612 0.1912; neighbours 4 O at 2.02–2.48 Å, 1 Ag at 2.60 Å
O ×8 at 0.6288 0.3328 0.2138; neighbours 2 Ag at 2.03–2.06 Å, 1 Ca at 2.38 Å, 1 Ba at 2.86 Å
O ×4 at 0.7251 0.0000 0.1915; neighbours 2 Ag at 2.02 Å, 1 Ca at 2.27 Å, 1 Ba at 2.83 Å
O ×4 at 0.5000 0.9297 0.5000; neighbours 1 O at 1.32 Å, 2 Ag at 2.48 Å, 2 Ba at 3.04 Å
Volume 215.7 Å³ per formula unit, formation energy -982 kJ/mol